## Relaxed crystal structure (computed, from a machine-learned potential, ±0.03 eV/atom)

### Li3CrF6
Space group Fm-3m (No. 225), 40 atoms in the conventional cell
Cell: a = 7.565 Å
Li ×8 at 0.7500 0.7500 0.7500
Li ×4 at 0.0000 0.0000 0.0000; neighbours 6 F at 1.91 Å
Cr ×4 at 0.0000 0.5000 0.0000; neighbours 6 F at 1.88 Å
F ×24 at 0.5000 0.5000 0.7479; neighbours 1 Cr at 1.88 Å, 1 Li at 1.91 Å
Volume 108.2 Å³ per formula unit, formation energy -2.927 eV/atom